Polymorphs of Li3Co3SbO8 (computed, ±2 kcal/mol)

a) P2_1/m, 142.9 Å³ per formula unit, relative energy 0.0 kcal/mol; a = 5.912 Å, b = 5.753 Å, c = 8.406 Å, β = 90.5 °
   Li: 6 O at 2.02–2.42 Å
   Co: 6 O at 1.93–2.20 Å
   Sb: 6 O at 1.92–2.00 Å
   O: 2 to 3 Co at 1.93–2.20 Å, 2 to 3 Li at 2.02–2.42 Å, 0 to 1 Sb at 1.92–2.00 Å
b) C2, 142.0 Å³ per formula unit, relative energy 6.0 kcal/mol; a = 9.992 Å, b = 5.877 Å, c = 5.868 Å, β = 124.5 °
   Li: 6 O at 2.08–2.21 Å
   Co: 6 O at 1.95–2.08 Å
   Sb: 6 O at 1.96–1.99 Å
   O: 2 to 3 Co at 1.95–2.08 Å, 0 to 1 Sb at 1.96–1.99 Å, 2 to 3 Li at 2.08–2.21 Å
c) P2/c, 142.0 Å³ per formula unit, relative energy 1.3 kcal/mol; a = 5.903 Å, b = 5.800 Å, c = 10.115 Å, β = 124.9 °
   Li: 6 O at 2.04–2.23 Å
   Co: 6 O at 1.94–2.12 Å
   Sb: 6 O at 1.96–1.99 Å
   O: 2 to 3 Co at 1.94–2.12 Å, 2 to 3 Li at 2.04–2.23 Å, 0 to 1 Sb at 1.96–1.99 Å
d) C2/m, 142.0 Å³ per formula unit, relative energy 6.0 kcal/mol; a = 9.992 Å, b = 5.877 Å, c = 5.866 Å, β = 124.5 °
   Li: 6 O at 2.08–2.21 Å
   Co: 6 O at 1.95–2.08 Å
   Sb: 6 O at 1.96–1.99 Å
   O: 2 to 3 Co at 1.95–2.08 Å, 2 to 3 Li at 2.08–2.21 Å, 0 to 1 Sb at 1.96–1.99 Å


Polymorphs of Li3Co3TiO8

A) P6_3mc, 124.5 Å³ per formula unit, energy above the lowest 0.0 kcal/mol; a = 5.641 Å, c = 9.038 Å
   Li (0.828, 0.657, 0.557): 6 O at 1.94–2.16 Å
   Ti (0.667, 0.333, 0.999): 6 O at 1.88–2.06 Å
   Co (0.831, 0.663, 0.284): 6 O at 1.90–1.95 Å
   O (0.838, 0.677, 0.905): 1 Ti at 1.88 Å, 2 Co at 1.95 Å, 2 Li at 2.13 Å
   O (0.965, 0.483, 0.160): 2 Co at 1.90 Å, 2 Li at 1.94 Å, 1 Ti at 2.06 Å
   O (0.667, 0.333, 0.395): 3 Co at 1.90 Å, 3 Li at 2.16 Å
   O (0.000, 0.000, 0.678): 3 Co at 1.90 Å, 3 Li at 2.00 Å

B) R-3m, 131.1 Å³ per formula unit, energy above the lowest 6.3 kcal/mol; a = 5.617 Å, c = 14.398 Å
   Li (0.500, 0.500, 0.500): 6 O at 2.11–2.13 Å
   Ti (0.667, 0.333, 0.333): 6 O at 1.93 Å
   Co (0.667, 0.833, 0.333): 6 O at 1.91–1.93 Å
   O (0.166, 0.333, 0.594): 2 Co at 1.93 Å, 1 Ti at 1.93 Å, 2 Li at 2.11 Å
   O (0.667, 0.333, 0.596): 3 Co at 1.91 Å, 3 Li at 2.13 Å


Polymorphs of Li3CoCPO7

1) P2_1/c, 125.2 Å³ per formula unit, energy above the lowest 5.9 kcal/mol
   Li: 4 to 5 O at 1.87–2.35 Å
   Co: 6 O at 2.07–2.18 Å
   P: 4 O at 1.52–1.55 Å
   C: 3 O at 1.27–1.30 Å
   O: 0 to 1 C at 1.27–1.30 Å, 1 to 3 Li at 1.87–2.35 Å, 0 to 1 Co at 2.07–2.18 Å, 0 to 1 P at 1.52–1.55 Å
2) P2_1/m, 128.8 Å³ per formula unit, energy above the lowest 0.0 kcal/mol
   Li: 4 to 5 O at 1.87–2.17 Å
   Co: 6 O at 2.00–2.24 Å
   P: 4 O at 1.52–1.54 Å
   C: 3 O at 1.27–1.30 Å
   O: 0 to 1 C at 1.27–1.30 Å, 0 to 1 Co at 2.00–2.24 Å, 1 to 3 Li at 1.87–2.17 Å, 0 to 1 P at 1.52–1.54 Å
3) P2_1, 130.2 Å³ per formula unit, energy above the lowest 2.1 kcal/mol
   Li: 4 to 5 O at 1.92–2.19 Å
   Co: 5 O at 2.02–2.22 Å
   P: 4 O at 1.52–1.55 Å
   C: 3 O at 1.26–1.31 Å
   O: 0 to 1 C at 1.26–1.31 Å, 1 to 3 Li at 1.92–2.19 Å, 0 to 1 Co at 2.02–2.22 Å, 0 to 1 P at 1.52–1.55 Å
4) P2_1/c, 132.1 Å³ per formula unit, energy above the lowest 1.1 kcal/mol
   Li: 4 to 5 O at 1.85–2.35 Å
   Co: 5 O at 2.02–2.12 Å
   P: 4 O at 1.53–1.55 Å
   C: 3 O at 1.25–1.30 Å
   O: 0 to 1 C at 1.25–1.30 Å, 1 to 3 Li at 1.85–2.35 Å, 0 to 1 Co at 2.02–2.12 Å, 0 to 1 P at 1.53–1.55 Å